# Relaxed crystal structure (calculated, from a machine-learned potential, ±0.03 eV per atom)

### KAl3Si3O12
Space group P3_1 (No. 144), 57 atoms in the conventional cell
Cell: a = 5.236 Å, c = 29.964 Å
K ×3 at 0.9248 0.4761 0.5056
Al ×3 at 0.9157 0.4377 0.9984
Al ×3 at 0.1734 0.0710 0.9980
Al ×3 at 0.2362 0.1318 0.5755
Si ×3 at 0.5801 0.8172 0.5740
Si ×3 at 0.6007 0.8090 0.4232
Si ×3 at 0.2576 0.1544 0.4229
O ×3 at 0.8042 0.4550 0.6467
O ×3 at 0.8151 0.3577 0.3575
O ×3 at 0.8922 0.8906 0.5530
O ×3 at 0.9286 0.0074 0.4448
O ×3 at 0.2171 0.0571 0.6324
O ×3 at 0.2395 0.1923 0.3702
O ×3 at 0.6224 0.8643 0.6289
O ×3 at 0.6358 0.7833 0.3708
O ×3 at 0.4895 0.0451 0.5533
O ×3 at 0.4528 0.4803 0.4456
O ×3 at 0.3297 0.4877 0.5618
O ×3 at 0.3991 0.9520 0.4372
Volume 237.2 Å³ per formula unit, formation energy -57.83 eV per formula unit